## Relaxed crystal structures (computed, from a machine-learned potential, ±0.007 eV/atom)

Rb
Space group P2_1/m (No. 11), 4 atoms in the conventional cell
Cell: a = 4.817 Å, b = 7.722 Å, c = 9.477 Å, β = 102.77 °
Rb ×2 at 0.3801 0.7500 0.1245
Rb ×2 at 0.8745 0.7500 0.6260
Volume 86.0 Å³ per formula unit, formation energy 0.003 eV/atom

Rb
Space group I4/mmm (No. 139), 2 atoms in the conventional cell
Cell: a = 5.234 Å, c = 6.404 Å
Rb ×2 at 0.5000 0.5000 0.5000
Volume 87.7 Å³ per formula unit, formation energy 0.001 eV/atom

Rb
Space group I4/mmm (No. 139), 2 atoms in the conventional cell
Cell: a = 5.461 Å, c = 5.704 Å
Rb ×2 at 0.5000 0.5000 0.5000
Volume 85.1 Å³ per formula unit, formation energy 0.003 eV/atom

Rb
Space group I4/mmm (No. 139), 2 atoms in the conventional cell
Cell: a = 4.973 Å, c = 6.949 Å
Rb ×2 at 0.0000 0.0000 0.5000
Volume 85.9 Å³ per formula unit, formation energy 0.000 eV/atom